Relaxed crystal structures (calculated, machine-learned potential, ±0.05 eV per atom)

NdP3O9
Space group C222_1 (No. 20), 52 atoms in the conventional cell
Cell: a = 8.509 Å, b = 11.125 Å, c = 7.261 Å
Nd ×4 at 0.8758 0.0000 0.0000; neighbours 8 O at 2.36–2.67 Å
P ×8 at 0.5102 0.1747 0.0462; neighbours 4 O at 1.47–1.60 Å
P ×4 at 0.2516 0.0000 0.0000; neighbours 4 O at 1.50–1.57 Å
O ×8 at 0.3621 0.1090 0.9550; neighbours 2 P at 1.57–1.60 Å
O ×8 at 0.6554 0.8727 0.0384; neighbours 1 P at 1.48 Å, 1 Nd at 2.37 Å
O ×4 at 0.5000 0.1230 0.2500; neighbours 2 P at 1.59 Å
O ×8 at 0.8469 0.0209 0.3318; neighbours 1 P at 1.50 Å, 2 Nd at 2.43–2.67 Å
O ×8 at 0.5199 0.3051 0.4586; neighbours 1 P at 1.47 Å, 1 Nd at 2.36 Å
Volume 171.8 Å³ per formula unit, formation energy -36.87 eV per formula unit

K2Se2O5
Space group Pbca (No. 61), 144 atoms in the conventional cell
Cell: a = 9.591 Å, b = 25.047 Å, c = 10.434 Å
K ×8 at 0.5202 0.6299 0.9967; neighbours 7 O at 2.63–3.09 Å
K ×8 at 0.0042 0.5070 0.2901; neighbours 7 O at 2.67–2.91 Å
K ×8 at 0.1156 0.3743 0.9964; neighbours 8 O at 2.71–2.99 Å
K ×8 at 0.4531 0.7551 0.2501; neighbours 8 O at 2.68–3.38 Å
Se ×8 at 0.2902 0.0127 0.9939; neighbours 3 O at 1.65–1.83 Å
Se ×8 at 0.3281 0.1121 0.7989; neighbours 3 O at 1.65–1.86 Å
Se ×8 at 0.3055 0.3605 0.6964; neighbours 3 O at 1.65–1.84 Å
Se ×8 at 0.2042 0.7601 0.5007; neighbours 3 O at 1.65–1.83 Å
O ×8 at 0.5202 0.8582 0.2222; neighbours 1 Se at 1.65 Å, 3 K at 2.68–2.88 Å
O ×8 at 0.1098 0.6874 0.0868; neighbours 2 Se at 1.83 Å, 2 K at 2.80–2.83 Å
O ×8 at 0.2644 0.3209 0.8173; neighbours 1 Se at 1.65 Å, 4 K at 2.71–3.38 Å
O ×8 at 0.5475 0.6101 0.2626; neighbours 1 Se at 1.65 Å, 3 K at 2.67–2.92 Å
O ×8 at 0.1972 0.9246 0.1696; neighbours 1 Se at 1.65 Å, 3 K at 2.79–2.86 Å
O ×8 at 0.1373 0.4568 0.4926; neighbours 1 Se at 1.65 Å, 3 K at 2.65–2.79 Å
O ×8 at 0.6001 0.9383 0.0878; neighbours 2 Se at 1.83–1.86 Å, 2 K at 2.78–2.90 Å
O ×8 at 0.2962 0.2113 0.6070; neighbours 1 Se at 1.65 Å, 4 K at 2.90–2.99 Å
O ×8 at 0.8663 0.7166 0.4980; neighbours 1 Se at 1.66 Å, 3 K at 2.63–2.89 Å
O ×8 at 0.7808 0.9657 0.6165; neighbours 1 Se at 1.65 Å, 3 K at 2.76–2.91 Å
Volume 156.7 Å³ per formula unit, formation energy -13.09 eV per formula unit

Li3CuMn4O8
Space group P-1 (No. 2), 16 atoms in the conventional cell
Cell: a = 5.761 Å, b = 5.799 Å, c = 5.982 Å, α = 118.30 °, β = 117.50 °, γ = 91.18 °
Li ×1 at 0.0000 0.5000 0.0000; neighbours 6 O at 1.96–2.48 Å
Li ×1 at 0.5000 0.0000 0.5000; neighbours 6 O at 2.09–2.14 Å
Li ×1 at 0.0000 0.0000 0.5000; neighbours 6 O at 2.12–2.21 Å
Mn ×1 at 0.5000 0.5000 0.0000; neighbours 6 O at 1.93–2.29 Å
Mn ×1 at 0.0000 0.0000 0.0000; neighbours 6 O at 2.13–2.19 Å
Mn ×1 at 0.5000 0.5000 0.5000; neighbours 6 O at 1.93–2.26 Å
Mn ×1 at 0.5000 0.0000 0.0000; neighbours 6 O at 1.92–2.18 Å
Cu ×1 at 0.0000 0.5000 0.5000; neighbours 6 O at 1.99–2.36 Å
O ×2 at 0.2864 0.7554 0.5559; neighbours 2 Mn at 1.95–1.98 Å, 1 Cu at 1.99 Å, 3 Li at 2.10–2.48 Å
O ×2 at 0.7079 0.2361 0.9701; neighbours 3 Mn at 1.92–2.19 Å, 2 Li at 2.09–2.14 Å, 1 Cu at 2.36 Å
O ×2 at 0.7534 0.7364 0.5137; neighbours 3 Mn at 1.93–2.29 Å, 1 Cu at 2.00 Å, 2 Li at 2.12–2.14 Å
O ×2 at 0.2455 0.2718 0.9927; neighbours 4 Mn at 1.93–2.26 Å, 2 Li at 1.96–2.20 Å
Volume 148.6 Å³ per formula unit, formation energy -31.62 eV per formula unit

FeHO2
Space group P1 (No. 1), 64 atoms in the conventional cell
Cell: a = 6.025 Å, b = 9.022 Å, c = 11.188 Å, α = 84.58 °, β = 89.94 °, γ = 89.98 °
Fe: neighbours 6 O at 1.86–2.59 Å
H: neighbours 1 O at 0.97–1.01 Å
O: neighbours 3 Fe at 1.86–2.59 Å, 0 to 1 H at 0.97–1.01 Å
Volume 37.8 Å³ per formula unit, formation energy -5.68 eV per formula unit